## Crystal structures (computed, from a machine-learned potential, ±0.05 eV per atom)

Li7MnO3F3
Space group P1 (No. 1), 28 atoms in the conventional cell
Cell: a = 5.614 Å, b = 5.794 Å, c = 9.444 Å, α = 99.12 °, β = 98.86 °, γ = 117.34 °
Li ×1 at 0.1736 0.2182 0.1838; neighbours 3 F at 1.95–2.09 Å, 2 O at 1.96–2.09 Å
Li ×1 at 0.5176 0.0624 0.7902; neighbours 3 O at 1.92–2.05 Å, 1 F at 2.04 Å
Li ×1 at 0.1980 0.6929 0.2892; neighbours 3 F at 1.89–1.93 Å, 1 O at 1.90 Å
Li ×1 at 0.6575 0.7631 0.2073; neighbours 3 F at 1.81–2.03 Å, 1 O at 1.85 Å
Li ×1 at 0.5886 0.5441 0.4235; neighbours 2 O at 1.88 Å, 2 F at 1.99–2.22 Å
Li ×1 at 0.8188 0.3629 0.0601; neighbours 2 O at 1.83–1.94 Å, 2 F at 1.94–2.15 Å
Li ×1 at 0.9420 0.9063 0.6275; neighbours 2 F at 1.83–2.07 Å, 2 O at 1.87–1.95 Å
Li ×1 at 0.3768 0.8509 0.0156; neighbours 2 F at 1.79–1.92 Å, 2 O at 1.93–2.08 Å
Li ×1 at 0.1499 0.1137 0.4365; neighbours 2 O at 1.89 Å, 2 F at 1.93–1.95 Å
Li ×1 at 0.3118 0.3542 0.9137; neighbours 3 F at 1.89–2.15 Å, 2 O at 1.99–2.19 Å
Li ×1 at 0.5964 0.1373 0.5133; neighbours 2 O at 1.87–1.91 Å, 2 F at 1.95–1.97 Å
Li ×1 at 0.7975 0.2425 0.2952; neighbours 2 O at 1.89–2.01 Å, 3 F at 1.91–2.30 Å
Li ×1 at 0.5020 0.4092 0.6938; neighbours 4 O at 1.90–2.21 Å
Li ×1 at 0.9536 0.4660 0.7823; neighbours 3 O at 1.91–2.01 Å, 1 F at 1.93 Å
Mn ×1 at 0.7801 0.8223 0.9225; neighbours 3 O at 2.00–2.15 Å, 2 F at 2.17–2.25 Å
Mn ×1 at 0.1888 0.6359 0.5798; neighbours 4 O at 2.00–2.11 Å
O ×1 at 0.3582 0.6713 0.8027; neighbours 5 Li at 1.98–2.21 Å, 2 Mn at 2.11–2.15 Å
O ×1 at 0.7695 0.0352 0.1108; neighbours 5 Li at 1.85–1.96 Å, 1 Mn at 2.02 Å
O ×1 at 0.7920 0.5192 0.5929; neighbours 5 Li at 1.88–2.01 Å, 1 Mn at 2.04 Å
O ×1 at 0.6885 0.4378 0.8936; neighbours 5 Li at 1.83–1.99 Å, 1 Mn at 2.00 Å
O ×1 at 0.2074 0.4389 0.3913; neighbours 5 Li at 1.89–2.09 Å, 1 Mn at 2.00 Å
O ×1 at 0.3018 0.0320 0.6031; neighbours 5 Li at 1.87–1.92 Å, 1 Mn at 2.04 Å
F ×1 at 0.7587 0.9331 0.4283; neighbours 6 Li at 1.93–2.30 Å
F ×1 at 0.3800 0.0681 0.3114; neighbours 5 Li at 1.89–2.13 Å
F ×1 at 0.2639 0.5590 0.1083; neighbours 6 Li at 1.92–2.15 Å
F ×1 at 0.2282 0.0643 0.0010; neighbours 3 Li at 1.79–1.95 Å, 1 Mn at 2.17 Å
F ×1 at 0.8968 0.1098 0.7783; neighbours 4 Li at 1.83–2.13 Å, 1 Mn at 2.25 Å
F ×1 at 0.8020 0.5494 0.2441; neighbours 5 Li at 1.81–2.22 Å
Volume 130.1 Å³ per formula unit, formation energy -34.64 eV per formula unit

Sn3SbF9
Space group Pbcm (No. 57), 52 atoms in the conventional cell
Cell: a = 4.606 Å, b = 9.126 Å, c = 20.990 Å
Sn ×4 at 0.0446 0.2500 0.5000; neighbours 4 F at 2.10–2.29 Å
Sn ×8 at 0.5194 0.0140 0.6197; neighbours 4 F at 2.05–2.46 Å
Sb ×4 at 0.0664 0.7480 0.7500; neighbours 5 F at 1.93–2.34 Å
F ×4 at 0.1678 0.4233 0.7500; neighbours 1 Sb at 1.93 Å
F ×8 at 0.3797 0.3226 0.5597; neighbours 2 Sn at 2.10–2.20 Å
F ×8 at 0.2291 0.8687 0.6586; neighbours 1 Sn at 2.05 Å, 1 Sb at 2.34 Å
F ×8 at 0.1922 0.0425 0.5523; neighbours 2 Sn at 2.08–2.29 Å
F ×8 at 0.2172 0.1745 0.6866; neighbours 1 Sb at 1.98 Å, 1 Sn at 2.46 Å
Volume 220.6 Å³ per formula unit, formation energy -30.95 eV per formula unit

V2H10PNO11
Space group P2_12_12_1 (No. 19), 100 atoms in the conventional cell
Cell: a = 7.291 Å, b = 9.778 Å, c = 12.489 Å
V ×4 at 0.5281 0.2206 0.5069; neighbours 6 O at 1.64–2.31 Å
V ×4 at 0.7051 0.5343 0.3984; neighbours 6 O at 1.63–2.18 Å
P ×4 at 0.7464 0.4379 0.6369; neighbours 4 O at 1.52–1.55 Å
H ×4 at 0.6159 0.2340 0.9158; neighbours 1 O at 0.97 Å
H ×4 at 0.5312 0.8446 0.5553; neighbours 1 O at 0.98 Å
H ×4 at 0.6286 0.8312 0.7959; neighbours 1 N at 1.03 Å
H ×4 at 0.6276 0.1207 0.0478; neighbours 1 O at 0.97 Å
H ×4 at 0.6469 0.8826 0.2021; neighbours 1 O at 0.96 Å
H ×4 at 0.6418 0.1617 0.2844; neighbours 1 N at 1.02 Å
H ×4 at 0.7578 0.3028 0.2444; neighbours 1 N at 1.03 Å
H ×4 at 0.7385 0.0090 0.9907; neighbours 1 O at 0.97 Å
H ×4 at 0.8512 0.1482 0.8207; neighbours 1 O at 0.96 Å
H ×4 at 0.7245 0.8437 0.6772; neighbours 1 N at 1.01 Å
N ×4 at 0.7398 0.8018 0.7509; neighbours 4 H at 1.01 Å
O ×4 at 0.5567 0.5970 0.9197; neighbours 2 V at 1.64–2.18 Å
O ×4 at 0.5632 0.4029 0.4146; neighbours 2 V at 1.66–2.14 Å
O ×4 at 0.5702 0.6649 0.3815; neighbours 1 V at 1.63 Å
O ×4 at 0.5680 0.3229 0.8950; neighbours 2 H at 0.97 Å, 1 V at 2.16 Å
O ×4 at 0.5740 0.3481 0.6211; neighbours 1 P at 1.55 Å, 1 V at 1.92 Å
O ×4 at 0.5819 0.6537 0.1258; neighbours 1 P at 1.55 Å, 1 V at 1.95 Å
O ×4 at 0.7611 0.4969 0.2476; neighbours 1 P at 1.52 Å, 1 V at 1.96 Å
O ×4 at 0.7565 0.8236 0.9855; neighbours 2 V at 1.65–2.31 Å
O ×4 at 0.7529 0.4470 0.0535; neighbours 1 P at 1.53 Å, 1 V at 1.97 Å
O ×4 at 0.8086 0.0819 0.7693; neighbours 2 H at 0.96 Å
O ×4 at 0.7388 0.1068 0.0059; neighbours 2 H at 0.97 Å
Volume 222.6 Å³ per formula unit, formation energy -38.78 eV per formula unit

Sr3TaAs3O
Space group Pnma (No. 62), 32 atoms in the conventional cell
Cell: a = 6.375 Å, b = 10.659 Å, c = 12.916 Å
Sr ×8 at 0.7463 0.0435 0.1278; neighbours 1 O at 2.50 Å, 5 As at 3.13–3.40 Å
Sr ×4 at 0.2676 0.2500 0.6283; neighbours 1 O at 2.50 Å, 5 As at 3.04–3.22 Å
Ta ×4 at 0.8414 0.2500 0.4513; neighbours 1 O at 1.88 Å, 3 As at 2.44–2.46 Å
As ×4 at 0.7372 0.7500 0.1363; neighbours 1 Ta at 2.44 Å, 5 Sr at 3.04–3.22 Å
As ×8 at 0.7373 0.4523 0.3760; neighbours 1 Ta at 2.46 Å, 5 Sr at 3.13–3.40 Å
O ×4 at 0.1357 0.2500 0.4457; neighbours 1 Ta at 1.88 Å, 3 Sr at 2.50 Å
Volume 219.4 Å³ per formula unit, formation energy -13.04 eV per formula unit